Reactions of solids, 0 K (computed)

Na2O + 2 SO2 → Na2S2O5   -4.11 ± 0.2 eV
Nb2O5 + 3 Y2O3 → 2 Y3NbO7   -0.78 ± 0.4 eV
SnO2 + Tl2O → Tl2SnO3   -0.12 ± 0.1 eV
K2O + PdO → K2PdO2   -1.27 ± 0.08 eV
2 SrO + 3 Al2O3 → Sr2Al6O11   -1.65 ± 0.3 eV
3 ZrO2 + GeO2 → Zr3GeO8   -0.17 ± 0.2 eV
PCl5 + FeCl3 → FePCl8   -0.49 ± 0.07 eV
4 Ag2S + SiS2 → Ag8SiS6   -0.86 ± 0.3 eV
2 KBr + SeBr4 → K2SeBr6   -0.20 ± 0.3 eV
P2O5 + GeO2 → GeP2O7   -1.59 ± 0.17 eV

---

3 CdTe + Cs2Te -> Cs2Cd3Te4   -0.92 ± 0.3 eV
P3N5 + 4 NH3 -> 3 PN3H4   -1.38 ± 0.8 eV
2 LiCl + 3 CsCl -> Cs3Li2Cl5   -0.07 ± 0.07 eV
CsCl + AgCl -> CsAgCl2   -0.08 ± 0.03 eV
2 BaSe + SnSe2 -> Ba2SnSe4   -0.45 ± 0.2 eV
Ag2S + HfS2 -> Ag2HfS3   -0.01 ± 0.14 eV